Crystal structures (computed, machine-learned potential, ±0.05 eV per atom)

### KPt2S3
Space group R-3m (No. 166), 36 atoms in the conventional cell
Cell: a = 6.998 Å, c = 18.888 Å
K ×6 at 0.0000 0.0000 0.6943
Pt ×3 at 0.6667 0.3333 0.8333
Pt ×9 at 0.1667 0.3333 0.8333
S ×18 at 0.8367 0.1633 0.8967
Volume 133.5 Å³ per formula unit, formation energy -4.20 eV per formula unit

### Na2PdSe2O8
Space group P-1 (No. 2), 13 atoms in the conventional cell
Cell: a = 4.914 Å, b = 5.971 Å, c = 7.125 Å, α = 73.82 °, β = 86.16 °, γ = 70.71 °
Na ×2 at 0.8026 0.2659 0.8124
Pd ×1 at 0.5000 0.0000 0.5000
Se ×2 at 0.1181 0.6839 0.7151
O ×2 at 0.2590 0.7861 0.5010
O ×2 at 0.7921 0.6892 0.6566
O ×2 at 0.2891 0.3970 0.8164
O ×2 at 0.1025 0.8616 0.8526
Volume 189.4 Å³ per formula unit, formation energy -15.37 eV per formula unit

### Mg6HfV
Space group Amm2 (No. 38), 16 atoms in the conventional cell
Cell: a = 4.924 Å, b = 6.177 Å, c = 11.058 Å
Hf ×2 at 0.0000 0.5000 0.1831
Mg ×4 at 0.5000 0.7441 0.0789
Mg ×2 at 0.5000 0.0000 0.3289
Mg ×4 at 0.0000 0.2583 0.4223
Mg ×2 at 0.0000 0.0000 0.1667
V ×2 at 0.5000 0.5000 0.3185
Volume 168.2 Å³ per formula unit, formation energy 1.57 eV per formula unit

### Li9Co5Mn2O16
Space group Pm (No. 6), 32 atoms in the conventional cell
Cell: a = 9.757 Å, b = 2.814 Å, c = 9.938 Å, β = 109.10 °
Li ×1 at 0.9948 0.5000 0.2577
Li ×1 at 0.9934 0.5000 0.7347
Li ×1 at 0.7443 0.0000 0.2569
Li ×1 at 0.7380 0.0000 0.7276
Li ×1 at 0.5043 0.5000 0.2776
Li ×1 at 0.5124 0.5000 0.7316
Li ×1 at 0.2625 0.0000 0.2600
Li ×1 at 0.2512 0.0000 0.7495
Li ×1 at 0.5112 0.0000 0.5057
Mn ×1 at 0.9995 0.0000 0.9993
Mn ×1 at 0.2559 0.5000 0.4979
Co ×1 at 0.9986 0.0000 0.4997
Co ×1 at 0.7474 0.5000 0.9980
Co ×1 at 0.7460 0.5000 0.4997
Co ×1 at 0.4997 0.0000 0.0010
Co ×1 at 0.2515 0.5000 0.0022
O ×1 at 0.1155 0.5000 0.1103
O ×1 at 0.1182 0.5000 0.6101
O ×1 at 0.8712 0.0000 0.1078
O ×1 at 0.8721 0.0000 0.6083
O ×1 at 0.6209 0.5000 0.1057
O ×1 at 0.6347 0.5000 0.6203
O ×1 at 0.3681 0.0000 0.1086
O ×1 at 0.3598 0.0000 0.6142
O ×1 at 0.8825 0.5000 0.3895
O ×1 at 0.8841 0.5000 0.8901
O ×1 at 0.6364 0.0000 0.3854
O ×1 at 0.6299 0.0000 0.8930
O ×1 at 0.3599 0.5000 0.3814
O ×1 at 0.3786 0.5000 0.8951
O ×1 at 0.1286 0.0000 0.3893
O ×1 at 0.1286 0.0000 0.8919
Volume 257.8 Å³ per formula unit, formation energy -60.12 eV per formula unit

### Pb6BP5O20
Space group P-4 (No. 81), 32 atoms in the conventional cell
Cell: a = 6.936 Å, c = 9.758 Å
B ×1 at 0.0000 0.0000 0.0000
P ×1 at 0.5000 0.5000 0.5000
P ×4 at 0.2393 0.1620 0.8051
Pb ×4 at 0.3500 0.2625 0.1783
Pb ×2 at 0.5000 0.0000 0.5156
O ×4 at 0.4028 0.2794 0.8695
O ×4 at 0.1749 0.0123 0.9190
O ×4 at 0.3845 0.6450 0.5880
O ×4 at 0.3008 0.9198 0.2357
O ×4 at 0.2952 0.0255 0.6899
Volume 469.4 Å³ per formula unit, formation energy -68.72 eV per formula unit

### CaCoF5
Space group C2/c (No. 15), 28 atoms in the conventional cell
Cell: a = 8.930 Å, b = 6.452 Å, c = 7.549 Å, β = 115.09 °
Ca ×4 at 0.0000 0.5460 0.2500
Co ×4 at 0.5000 0.5000 0.0000
F ×4 at 0.0000 0.0829 0.7500
F ×8 at 0.7240 0.4790 0.6160
F ×8 at 0.0129 0.7025 0.9701
Volume 98.5 Å³ per formula unit, formation energy -21.02 eV per formula unit